Relaxed crystal structures (calculated, machine-learned potential, ±1.2 kcal/mol per atom)

AgSbSe2
Space group R-3m (No. 166), 12 atoms in the conventional cell
Cell: a = 4.057 Å, c = 19.396 Å
Ag ×3 at 0.6667 0.3333 0.3333; neighbours 6 Se at 2.82 Å
Sb ×3 at 0.0000 0.0000 0.5000; neighbours 6 Se at 2.87 Å
Se ×6 at 0.6667 0.3333 0.5854; neighbours 3 Ag at 2.82 Å, 3 Sb at 2.87 Å
Volume 92.2 Å³ per formula unit, formation energy -20 kcal/mol

AgSbTeSe
Space group Pm (No. 6), 4 atoms in the conventional cell
Cell: a = 4.057 Å, b = 4.057 Å, c = 6.280 Å, β = 90.09 °
Ag ×1 at 0.9996 0.5000 0.9568; neighbours 1 Se at 2.72 Å, 4 Te at 2.92 Å
Sb ×1 at 0.5035 0.0000 0.4785; neighbours 1 Te at 2.75 Å, 4 Se at 2.87–2.90 Å
Te ×1 at 0.4992 0.0000 0.0406; neighbours 1 Sb at 2.75 Å, 4 Ag at 2.92 Å
Se ×1 at 0.9977 0.5000 0.5240; neighbours 1 Ag at 2.72 Å, 4 Sb at 2.87–2.90 Å
Volume 103.4 Å³ per formula unit, formation energy -12 kcal/mol

Ag6SnSb
Space group Pmm2 (No. 25), 8 atoms in the conventional cell
Cell: a = 4.767 Å, b = 5.974 Å, c = 5.166 Å
Ag ×2 at 0.5000 0.7532 0.8380; neighbours 8 Ag at 2.91–3.03 Å, 2 Sn at 2.94 Å, 2 Sb at 2.96–3.03 Å
Ag ×2 at 0.0000 0.7520 0.1602; neighbours 8 Ag at 2.91–3.05 Å, 2 Sn at 2.94–3.01 Å, 2 Sb at 2.95 Å
Ag ×1 at 0.0000 0.5000 0.6747; neighbours 8 Ag at 2.93–3.05 Å, 2 Sb at 2.97 Å, 2 Sn at 2.99 Å
Ag ×1 at 0.5000 0.0000 0.3307; neighbours 8 Ag at 2.94–3.01 Å, 2 Sn at 2.95 Å, 2 Sb at 2.99 Å
Sn ×1 at 0.0000 0.0000 0.6681; neighbours 12 Ag at 2.94–3.01 Å
Sb ×1 at 0.5000 0.5000 0.3301; neighbours 12 Ag at 2.95–3.03 Å
Volume 147.1 Å³ per formula unit, formation energy -3 kcal/mol

SrAg4Sb2
Space group R-3m (No. 166), 21 atoms in the conventional cell
Cell: a = 4.701 Å, c = 24.853 Å
Sr ×3 at 0.6667 0.3333 0.3333; neighbours 6 Sb at 3.34 Å, 8 Ag at 3.53–3.71 Å, 6 Sr at 4.70 Å
Ag ×6 at 0.6667 0.3333 0.4755; neighbours 4 Sb at 2.81–3.14 Å, 9 Ag at 2.89–3.50 Å, 1 Sr at 3.53 Å
Ag ×6 at 0.0000 0.0000 0.4353; neighbours 3 Sb at 2.78 Å, 7 Ag at 2.89–3.50 Å, 3 Sr at 3.71 Å
Sb ×6 at 0.6667 0.3333 0.5884; neighbours 7 Ag at 2.78–3.14 Å, 3 Sr at 3.34 Å
Volume 158.6 Å³ per formula unit, formation energy -60 kcal/mol